# Crystal structures (calculated, machine-learned potential, ±0.7 kcal/mol per atom)

### Li4Mn3VO8
Space group R-3 (No. 148), 48 atoms in the conventional cell
Cell: a = 5.884 Å, c = 14.363 Å
Li ×3 at 0.0000 0.0000 0.5000
Li ×9 at 0.1667 0.8333 0.8333
Mn ×9 at 0.8333 0.1667 0.6667
V ×3 at 0.6667 0.3333 0.3333
O ×6 at 0.0000 0.0000 0.7374
O ×18 at 0.8599 0.1992 0.4110
Volume 143.6 Å³ per formula unit, formation energy -831 kcal/mol
Same arrangement of atoms: Li4Ni3CrO8

### Li3Mn2VO6
Space group C2/m (No. 12), 24 atoms in the conventional cell
Cell: a = 13.577 Å, b = 2.837 Å, c = 5.741 Å, β = 101.87 °
Li ×2 at 0.0000 0.0000 0.0000
Li ×4 at 0.8406 0.5000 0.6742
Mn ×4 at 0.8363 0.5000 0.1652
V ×2 at 0.0000 0.0000 0.5000
O ×4 at 0.8420 0.0000 0.3992
O ×4 at 0.1669 0.0000 0.0647
O ×4 at 0.9970 0.5000 0.7355
Volume 108.2 Å³ per formula unit, formation energy -635 kcal/mol

### Li9Mn7V12O48
Space group P1 (No. 1), 76 atoms in the conventional cell
Cell: a = 4.927 Å, b = 9.975 Å, c = 16.814 Å, α = 90.01 °, β = 90.40 °, γ = 90.26 °
Li: neighbours 5 to 6 O at 1.92–2.39 Å
Mn: neighbours 6 O at 1.82–2.56 Å
V: neighbours 4 to 5 O at 1.61–2.72 Å
O: neighbours 1 to 2 V at 1.61–2.72 Å, 0 to 2 Mn at 1.82–2.56 Å, 0 to 2 Li at 1.92–2.39 Å
Volume 826.2 Å³ per formula unit, formation energy -3914 kcal/mol

### Li4MnV2WO12
Space group P1 (No. 1), 20 atoms in the conventional cell
Cell: a = 4.970 Å, b = 5.301 Å, c = 7.229 Å, α = 95.13 °, β = 90.07 °, γ = 90.14 °
Li ×1 at 0.0042 0.4198 0.3128
Li ×1 at 0.4903 0.9036 0.7745
Li ×1 at 0.0144 0.4271 0.7648
Li ×1 at 0.4938 0.9341 0.3088
Mn ×1 at 0.5004 0.4805 0.5110
V ×1 at 0.9979 0.9812 0.5160
V ×1 at 0.4983 0.4591 0.0064
W ×1 at 0.0044 0.9741 0.0091
O ×1 at 0.2957 0.2188 0.4299
O ×1 at 0.1178 0.0314 0.7470
O ×1 at 0.3219 0.8350 0.0536
O ×1 at 0.1916 0.7301 0.4335
O ×1 at 0.8191 0.6988 0.9246
O ×1 at 0.3862 0.5345 0.7471
O ×1 at 0.6168 0.5172 0.2265
O ×1 at 0.1833 0.3327 0.0493
O ×1 at 0.8122 0.3296 0.5430
O ×1 at 0.6809 0.1969 0.9264
O ×1 at 0.8716 0.0216 0.2398
O ×1 at 0.6992 0.8315 0.5471
Volume 189.7 Å³ per formula unit, formation energy -1042 kcal/mol

### Li9Mn3W7O28
Space group Cm (No. 8), 94 atoms in the conventional cell
Cell: a = 11.920 Å, b = 11.860 Å, c = 8.373 Å, β = 90.32 °
Li ×4 at 0.2247 0.1275 0.6372
Li ×4 at 0.3679 0.2679 0.3581
Li ×4 at 0.5000 0.1449 0.0960
Li ×2 at 0.6461 0.0000 0.9073
Li ×4 at 0.7761 0.1303 0.6464
Mn ×2 at 0.3610 0.0000 0.8980
Mn ×4 at 0.6307 0.2751 0.3581
W ×4 at 0.5025 0.1435 0.6430
W ×2 at 0.3612 0.0000 0.3583
W ×2 at 0.6432 0.0000 0.3594
W ×4 at 0.7502 0.7529 0.9952
W ×2 at 0.9936 0.0000 0.5036
O ×4 at 0.3861 0.2347 0.6189
O ×4 at 0.2635 0.1207 0.3917
O ×4 at 0.2502 0.1314 0.8683
O ×4 at 0.4913 0.3767 0.3804
O ×2 at 0.1169 0.0000 0.6213
O ×4 at 0.3695 0.2476 0.1207
O ×4 at 0.6264 0.2471 0.1151
O ×2 at 0.3943 0.0000 0.6124
O ×4 at 0.5029 0.1132 0.3927
O ×4 at 0.5017 0.1149 0.8547
O ×4 at 0.6211 0.2350 0.6168
O ×2 at 0.3858 0.0000 0.1463
O ×4 at 0.7340 0.1197 0.3842
O ×2 at 0.6143 0.0000 0.1509
O ×2 at 0.6092 0.0000 0.6080
O ×4 at 0.7512 0.1248 0.8767
O ×2 at 0.8739 0.0000 0.6254
Volume 591.9 Å³ per formula unit, formation energy -2479 kcal/mol

### Li3Mn3WO8
Space group P1 (No. 1), 15 atoms in the conventional cell
Cell: a = 5.919 Å, b = 5.975 Å, c = 6.032 Å, α = 62.08 °, β = 61.85 °, γ = 63.22 °
Li ×1 at 0.9849 0.5731 0.9290
Li ×1 at 0.0071 0.9963 0.5082
Li ×1 at 0.5094 0.9861 0.0139
Mn ×1 at 0.4999 0.9873 0.5105
Mn ×1 at 0.4877 0.4955 0.9954
Mn ×1 at 0.9892 0.4916 0.4881
W ×1 at 0.9979 0.0144 0.0155
O ×1 at 0.2830 0.2169 0.2933
O ×1 at 0.7767 0.2090 0.7915
O ×1 at 0.7947 0.7616 0.1975
O ×1 at 0.7323 0.7540 0.7212
O ×1 at 0.2344 0.7977 0.7575
O ×1 at 0.2293 0.7783 0.2160
O ×1 at 0.2101 0.2419 0.8003
O ×1 at 0.7634 0.1962 0.2622
Volume 158.8 Å³ per formula unit, formation energy -749 kcal/mol


# Crystal structures (±0.05 eV/atom)

Li2Mn3WO8
Space group Cm (No. 8), 56 atoms in the conventional cell
Cell: a = 10.506 Å, b = 5.814 Å, c = 9.716 Å, β = 93.78 °
Li ×2 at 0.6779 0.0000 0.0905; neighbours 4 O at 1.93–2.11 Å
Li ×2 at 0.9906 0.0000 0.0159; neighbours 4 O at 1.82–2.14 Å
Li ×2 at 0.5914 0.5000 0.5403; neighbours 5 O at 1.84–2.25 Å
Li ×2 at 0.8481 0.5000 0.5892; neighbours 4 O at 1.93–2.04 Å
Mn ×2 at 0.8290 0.0000 0.7750; neighbours 6 O at 2.04–2.18 Å
Mn ×4 at 0.5864 0.7537 0.7921; neighbours 6 O at 1.88–2.30 Å
Mn ×4 at 0.9089 0.2529 0.2921; neighbours 6 O at 1.89–2.24 Å
Mn ×2 at 0.6644 0.5000 0.2720; neighbours 6 O at 2.01–2.35 Å
W ×2 at 0.6655 0.0000 0.5079; neighbours 6 O at 1.79–2.25 Å
W ×2 at 0.8454 0.5000 0.0151; neighbours 6 O at 1.84–2.08 Å
O ×2 at 0.7989 0.0000 0.4027; neighbours 1 W at 1.79 Å, 2 Mn at 2.19 Å
O ×4 at 0.7288 0.7649 0.6314; neighbours 1 W at 1.91 Å, 2 Li at 2.04–2.25 Å, 2 Mn at 2.18–2.23 Å
O ×2 at 0.6648 0.0000 0.8900; neighbours 3 Mn at 1.88–2.12 Å, 1 Li at 1.94 Å
O ×2 at 0.5059 0.5000 0.6993; neighbours 1 Li at 1.84 Å, 3 Mn at 1.90–2.04 Å
O ×2 at 0.9796 0.0000 0.2022; neighbours 1 Li at 1.82 Å, 3 Mn at 1.89–2.01 Å
O ×4 at 0.5650 0.7650 0.4135; neighbours 1 W at 1.92 Å, 2 Mn at 1.96–2.35 Å, 1 Li at 1.98 Å
O ×2 at 0.5214 0.0000 0.6686; neighbours 1 Li at 1.93 Å, 2 Mn at 1.96 Å, 1 W at 2.25 Å
O ×4 at 0.9056 0.2620 0.9132; neighbours 1 W at 1.84 Å, 1 Li at 2.00 Å, 2 Mn at 2.15–2.30 Å
O ×2 at 0.9855 0.5000 0.1408; neighbours 1 W at 1.85 Å, 1 Li at 2.11 Å, 2 Mn at 2.24 Å
O ×4 at 0.7697 0.2755 0.1484; neighbours 1 Li at 1.93 Å, 2 Mn at 1.96–2.13 Å, 1 W at 2.04 Å
O ×2 at 0.8378 0.5000 0.3874; neighbours 3 Mn at 1.89–2.08 Å, 1 Li at 1.96 Å
O ×2 at 0.6646 0.5000 0.9140; neighbours 2 Mn at 2.03 Å, 1 W at 2.08 Å, 1 Li at 2.14 Å
Volume 148.0 Å³ per formula unit, formation energy -2.190 eV/atom

Li2Mn3WO8
Space group P2_12_12_1 (No. 19), 56 atoms in the conventional cell
Cell: a = 8.317 Å, b = 8.341 Å, c = 8.904 Å
Li ×4 at 0.7532 0.2503 0.2489; neighbours 4 O at 1.97–2.09 Å
Li ×4 at 0.5016 0.9846 0.0000; neighbours 4 O at 1.99–2.05 Å
Mn ×4 at 0.1296 0.0996 0.1374; neighbours 6 O at 2.05–2.35 Å
Mn ×4 at 0.8692 0.8598 0.1234; neighbours 6 O at 1.86–2.27 Å
Mn ×4 at 0.6174 0.6285 0.1205; neighbours 6 O at 1.91–2.38 Å
W ×4 at 0.3681 0.3731 0.1110; neighbours 6 O at 1.84–2.09 Å
O ×4 at 0.3838 0.1535 0.1131; neighbours 1 W at 1.84 Å, 1 Li at 1.99 Å, 2 Mn at 2.17–2.38 Å
O ×4 at 0.1477 0.3800 0.1292; neighbours 1 W at 1.84 Å, 1 Li at 2.02 Å, 2 Mn at 2.21–2.35 Å
O ×4 at 0.8466 0.6343 0.1307; neighbours 3 Mn at 1.89–2.09 Å, 1 Li at 2.00 Å
O ×4 at 0.8710 0.1019 0.0994; neighbours 1 W at 1.89 Å, 2 Mn at 2.03–2.18 Å, 1 Li at 2.06 Å
O ×4 at 0.6339 0.8597 0.1546; neighbours 2 Mn at 1.96–1.98 Å, 1 Li at 2.05 Å, 1 W at 2.09 Å
O ×4 at 0.0929 0.8582 0.1162; neighbours 3 Mn at 1.86–2.12 Å, 1 Li at 1.97 Å
O ×4 at 0.3857 0.6082 0.1295; neighbours 2 Mn at 1.94–2.27 Å, 1 W at 1.97 Å, 1 Li at 1.98 Å
O ×4 at 0.6045 0.3980 0.1205; neighbours 2 Mn at 1.93–2.31 Å, 1 W at 1.98 Å, 1 Li at 2.09 Å
Volume 154.4 Å³ per formula unit, formation energy -2.166 eV/atom

Li3MnP2
Space group P222_1 (No. 17), 48 atoms in the conventional cell
Cell: a = 11.545 Å, b = 11.586 Å, c = 5.782 Å
Li ×4 at 0.6253 0.7550 0.0096; neighbours 4 P at 2.56–2.59 Å, 5 Li at 2.84–2.91 Å, 1 Mn at 2.95 Å
Li ×4 at 0.8748 0.7495 0.0092; neighbours 4 P at 2.51–2.64 Å, 6 Li at 2.87–2.91 Å
Li ×4 at 0.3764 0.7428 0.9876; neighbours 4 P at 2.50–2.57 Å, 5 Li at 2.81–2.92 Å, 1 Mn at 2.98 Å
Li ×2 at 0.3679 0.0000 0.5000; neighbours 4 P at 2.50–2.52 Å, 3 Li at 2.72–2.84 Å, 3 Mn at 2.89 Å
Li ×4 at 0.8764 0.7478 0.5123; neighbours 4 P at 2.52–2.56 Å, 2 Mn at 2.87–2.92 Å, 4 Li at 2.87–2.92 Å
Li ×2 at 0.1322 0.0000 0.5000; neighbours 4 P at 2.50–2.53 Å, 3 Li at 2.72–2.90 Å, 3 Mn at 2.89 Å
Li ×2 at 0.1231 0.5000 0.5000; neighbours 4 P at 2.44 Å, 4 Mn at 2.87–2.92 Å, 2 Li at 2.89 Å
Li ×2 at 0.6263 0.5000 0.5000; neighbours 4 P at 2.46 Å, 2 Li at 2.81 Å, 4 Mn at 2.87–2.89 Å
Mn ×2 at 0.8805 0.0000 0.5000; neighbours 4 P at 2.40 Å, 5 Li at 2.89–2.92 Å, 1 Mn at 3.02 Å
Mn ×2 at 0.8748 0.5000 0.5000; neighbours 4 P at 2.47–2.49 Å, 6 Li at 2.87–2.89 Å
Mn ×2 at 0.3756 0.5000 0.5000; neighbours 4 P at 2.41–2.44 Å, 6 Li at 2.89–2.95 Å
Mn ×2 at 0.6193 0.0000 0.5000; neighbours 4 P at 2.39–2.41 Å, 5 Li at 2.89–2.98 Å, 1 Mn at 3.02 Å
P ×4 at 0.7494 0.8820 0.2826; neighbours 2 Mn at 2.39 Å, 6 Li at 2.52–2.64 Å
P ×4 at 0.7486 0.3830 0.2404; neighbours 2 Mn at 2.41–2.49 Å, 6 Li at 2.44–2.58 Å
P ×2 at 0.0000 0.1163 0.2500; neighbours 2 Mn at 2.41 Å, 6 Li at 2.50–2.60 Å
P ×2 at 0.0000 0.6192 0.2500; neighbours 6 Li at 2.45–2.56 Å, 2 Mn at 2.47 Å
P ×2 at 0.5000 0.1162 0.2500; neighbours 2 Mn at 2.41 Å, 6 Li at 2.50–2.57 Å
P ×2 at 0.5000 0.6163 0.2500; neighbours 2 Mn at 2.44 Å, 6 Li at 2.46–2.57 Å
Volume 96.7 Å³ per formula unit, formation energy -0.635 eV/atom

LiMnPt2
Space group Fm-3m (No. 225), 16 atoms in the conventional cell
Cell: a = 6.024 Å
Li ×4 at 0.5000 0.5000 0.5000; neighbours 8 Pt at 2.61 Å, 6 Mn at 3.01 Å
Mn ×4 at 0.5000 0.0000 0.5000; neighbours 8 Pt at 2.61 Å, 6 Li at 3.01 Å
Pt ×8 at 0.2500 0.7500 0.7500; neighbours 4 Mn at 2.61 Å, 4 Li at 2.61 Å, 6 Pt at 3.01 Å
Volume 54.7 Å³ per formula unit, formation energy -0.509 eV/atom
Same arrangement of atoms: DyYAg2, Zr2OsPd, TiTa2Re, BeCrRu2